Relaxed crystal structures (calculated, ±0.04 eV per atom)

### Ag2U3Ge2O16
Space group Pnma (No. 62), 92 atoms in the conventional cell
Cell: a = 9.691 Å, b = 7.412 Å, c = 17.781 Å
U ×4 at 0.4762 0.7500 0.9860; neighbours 7 O at 1.82–2.46 Å
U ×4 at 0.5644 0.2500 0.7232; neighbours 8 O at 1.82–3.25 Å
U ×4 at 0.5982 0.7500 0.7026; neighbours 7 O at 1.82–2.71 Å
Ag ×8 at 0.7770 0.9938 0.8763; neighbours 6 O at 2.48–2.63 Å
Ge ×8 at 0.3702 0.0072 0.8422; neighbours 5 O at 1.77–1.96 Å
O ×4 at 0.6441 0.7500 0.9384; neighbours 1 U at 1.83 Å, 2 Ag at 2.48 Å
O ×4 at 0.3116 0.7500 0.0350; neighbours 1 U at 1.82 Å, 2 Ag at 2.61 Å
O ×8 at 0.4413 0.0327 0.9333; neighbours 1 Ge at 1.77 Å, 2 U at 2.30–2.32 Å
O ×4 at 0.3482 0.7500 0.8662; neighbours 2 Ge at 1.96 Å, 2 U at 2.46–2.71 Å
O ×4 at 0.4485 0.2500 0.6425; neighbours 1 U at 1.82 Å, 2 Ag at 2.55 Å
O ×4 at 0.6813 0.2500 0.8034; neighbours 1 U at 1.82 Å, 2 Ag at 2.48 Å
O ×8 at 0.1881 0.0214 0.8329; neighbours 1 Ge at 1.78 Å, 2 U at 2.28–2.30 Å
O ×8 at 0.4762 0.9657 0.7622; neighbours 1 Ge at 1.78 Å, 2 U at 2.25–2.38 Å
O ×4 at 0.3925 0.2500 0.8154; neighbours 2 Ge at 1.87 Å, 2 U at 2.34–3.25 Å
O ×4 at 0.4745 0.7500 0.6254; neighbours 1 U at 1.82 Å, 2 Ag at 2.63 Å
O ×4 at 0.7172 0.7500 0.7823; neighbours 1 U at 1.83 Å, 2 Ag at 2.53 Å
O ×8 at 0.9387 0.9935 0.0052; neighbours 1 O at 1.21 Å
Volume 319.3 Å³ per formula unit, formation energy -51.73 eV per formula unit

### LiPr6B3O14
Space group P2_1/c (No. 14), 96 atoms in the conventional cell
Cell: a = 8.674 Å, b = 15.949 Å, c = 12.294 Å, β = 132.00 °
Li ×4 at 0.6058 0.6140 0.9394; neighbours 4 O at 2.01–2.26 Å
Pr ×4 at 0.9421 0.8236 0.8050; neighbours 7 O at 2.30–2.52 Å
Pr ×4 at 0.5128 0.3255 0.5466; neighbours 8 O at 2.32–3.19 Å
Pr ×4 at 0.6598 0.3579 0.9235; neighbours 8 O at 2.31–2.93 Å
Pr ×4 at 0.8372 0.5144 0.7832; neighbours 7 O at 2.34–2.51 Å
Pr ×4 at 0.2679 0.5048 0.5660; neighbours 7 O at 2.35–2.50 Å
Pr ×4 at 0.0926 0.6638 0.6729; neighbours 8 O at 2.28–3.00 Å
B ×4 at 0.9572 0.8273 0.5285; neighbours 3 O at 1.37 Å
B ×4 at 0.7009 0.0005 0.6433; neighbours 3 O at 1.37–1.39 Å
B ×4 at 0.5411 0.6943 0.7246; neighbours 3 O at 1.38–1.40 Å
O ×4 at 0.6110 0.7537 0.6826; neighbours 1 B at 1.40 Å, 3 Pr at 2.42–2.58 Å
O ×4 at 0.8085 0.4633 0.1080; neighbours 1 B at 1.39 Å, 3 Pr at 2.39–3.00 Å
O ×4 at 0.5678 0.4209 0.7183; neighbours 4 Pr at 2.31–2.41 Å
O ×4 at 0.6427 0.9177 0.6138; neighbours 1 B at 1.37 Å, 1 Li at 2.01 Å, 2 Pr at 2.52 Å
O ×4 at 0.9840 0.9100 0.5118; neighbours 1 B at 1.38 Å, 3 Pr at 2.49–2.75 Å
O ×4 at 0.8583 0.8001 0.5742; neighbours 1 B at 1.37 Å, 1 Li at 2.14 Å, 3 Pr at 2.44–3.19 Å
O ×4 at 0.6581 0.4500 0.2118; neighbours 1 B at 1.37 Å, 1 Li at 2.01 Å, 2 Pr at 2.42–2.46 Å
O ×4 at 0.7946 0.5988 0.6036; neighbours 4 Pr at 2.32–2.42 Å
O ×4 at 0.9750 0.9114 0.9676; neighbours 4 Pr at 2.30–2.38 Å
O ×4 at 0.7887 0.4148 0.6232; neighbours 4 Pr at 2.34–2.40 Å
O ×4 at 0.7775 0.2330 0.6185; neighbours 4 Pr at 2.28–2.41 Å
O ×4 at 0.5481 0.2213 0.7221; neighbours 1 B at 1.38 Å, 1 Li at 2.26 Å, 3 Pr at 2.57–2.93 Å
O ×4 at 0.5523 0.6117 0.6978; neighbours 1 B at 1.38 Å, 3 Pr at 2.48–2.84 Å
O ×4 at 0.0500 0.7676 0.5069; neighbours 1 B at 1.38 Å, 3 Pr at 2.46–2.50 Å
Volume 316.0 Å³ per formula unit, formation energy -82.47 eV per formula unit


Relaxed crystal structures (±0.05 eV per atom)

### SrCu2GeS4
Space group I-42m (No. 121), 16 atoms in the conventional cell
Cell: a = 6.333 Å, c = 7.967 Å
Sr ×2 at 0.5000 0.5000 0.0000; neighbours 8 S at 2.98–3.24 Å
Cu ×4 at 0.5000 0.0000 0.7500; neighbours 4 S at 2.39 Å
Ge ×2 at 0.5000 0.5000 0.5000; neighbours 4 S at 2.20 Å
S ×8 at 0.1997 0.8003 0.1613; neighbours 1 Ge at 2.20 Å, 2 Cu at 2.39 Å, 2 Sr at 2.98–3.24 Å
Volume 159.8 Å³ per formula unit, formation energy -7.74 eV per formula unit
Same arrangement of atoms: Li2EuGeS4, KCu2GeS4, Li2PbGeS4

---

### TbCo3Ga2
Space group P6/mmm (No. 191), 6 atoms in the conventional cell
Cell: a = 5.213 Å, c = 3.776 Å
Tb ×1 at 0.0000 0.0000 0.0000; neighbours 6 Ga at 3.01 Å, 12 Co at 3.22 Å, 2 Tb at 3.78 Å
Ga ×2 at 0.6667 0.3333 0.0000; neighbours 6 Co at 2.41 Å, 3 Ga at 3.01 Å, 3 Tb at 3.01 Å
Co ×3 at 0.5000 0.5000 0.5000; neighbours 4 Ga at 2.41 Å, 4 Co at 2.61 Å, 4 Tb at 3.22 Å
Volume 88.9 Å³ per formula unit, formation energy -2.36 eV per formula unit
Same arrangement of atoms: ThMn2Ni3, EuCu2Al3, LaMn2Ni3, CePt2Al3

---

### Li4Cu2Mn3Sn3O16
Space group P1 (No. 1), 28 atoms in the conventional cell
Cell: a = 5.916 Å, b = 5.934 Å, c = 9.624 Å, α = 91.11 °, β = 92.35 °, γ = 119.36 °
Li ×1 at 0.6553 0.3513 0.1153; neighbours 4 O at 1.89–2.11 Å
Li ×1 at 0.0094 0.9556 0.0080; neighbours 4 O at 1.76–2.09 Å
Li ×1 at 0.0015 0.0086 0.4995; neighbours 4 O at 1.77–1.95 Å
Li ×1 at 0.3311 0.6570 0.6070; neighbours 4 O at 1.85–2.10 Å
Mn ×1 at 0.8393 0.6488 0.7820; neighbours 6 O at 1.88–1.94 Å
Mn ×1 at 0.6573 0.8523 0.2838; neighbours 6 O at 1.91–1.95 Å
Mn ×1 at 0.1588 0.8467 0.2849; neighbours 6 O at 1.86–1.97 Å
Cu ×1 at 0.6626 0.3292 0.5089; neighbours 6 O at 2.02–2.38 Å
Cu ×1 at 0.3347 0.6671 0.0119; neighbours 6 O at 1.98–2.36 Å
Sn ×1 at 0.8379 0.1523 0.7864; neighbours 6 O at 1.99–2.08 Å
Sn ×1 at 0.3459 0.1566 0.7861; neighbours 6 O at 1.99–2.09 Å
Sn ×1 at 0.1632 0.3572 0.2857; neighbours 6 O at 2.02–2.08 Å
O ×1 at 0.8320 0.1676 0.3972; neighbours 1 Mn at 1.92 Å, 1 Li at 1.94 Å, 1 Cu at 2.02 Å, 1 Sn at 2.08 Å
O ×1 at 0.5075 0.0011 0.6682; neighbours 1 Li at 1.85 Å, 2 Sn at 1.99 Å, 1 Cu at 2.34 Å
O ×1 at 0.6967 0.3527 0.8990; neighbours 1 Mn at 1.94 Å, 2 Sn at 2.06 Å, 1 Li at 2.11 Å
O ×1 at 0.9913 0.9592 0.6800; neighbours 1 Li at 1.77 Å, 1 Mn at 1.92 Å, 2 Sn at 2.05 Å
O ×1 at 0.9749 0.9963 0.1863; neighbours 1 Li at 1.76 Å, 2 Mn at 1.93 Å, 1 Sn at 2.06 Å
O ×1 at 0.3182 0.1702 0.3978; neighbours 1 Li at 1.95 Å, 1 Mn at 1.95 Å, 1 Cu at 2.02 Å, 1 Sn at 2.05 Å
O ×1 at 0.9611 0.4689 0.6620; neighbours 1 Mn at 1.94 Å, 1 Li at 2.01 Å, 1 Cu at 2.07 Å, 1 Sn at 2.08 Å
O ×1 at 0.5280 0.4753 0.6627; neighbours 1 Mn at 1.92 Å, 1 Li at 2.00 Å, 1 Cu at 2.07 Å, 1 Sn at 2.08 Å
O ×1 at 0.1736 0.3053 0.9077; neighbours 2 Sn at 2.03 Å, 1 Cu at 2.09 Å, 1 Li at 2.09 Å
O ×1 at 0.8466 0.7162 0.3836; neighbours 1 Li at 1.84 Å, 2 Mn at 1.91 Å, 1 Cu at 2.38 Å
O ×1 at 0.4788 0.5438 0.1643; neighbours 1 Mn at 1.93 Å, 1 Li at 1.95 Å, 1 Cu at 1.99 Å, 1 Sn at 2.07 Å
O ×1 at 0.0110 0.5423 0.1748; neighbours 1 Mn at 1.86 Å, 1 Li at 1.89 Å, 1 Sn at 2.02 Å, 1 Cu at 2.36 Å
O ×1 at 0.3502 0.7131 0.3925; neighbours 2 Mn at 1.95 Å, 1 Sn at 2.07 Å, 1 Li at 2.10 Å
O ×1 at 0.7069 0.8169 0.8918; neighbours 1 Li at 1.87 Å, 1 Mn at 1.88 Å, 1 Sn at 2.05 Å, 1 Cu at 2.30 Å
O ×1 at 0.4617 0.9715 0.1706; neighbours 2 Mn at 1.94–1.97 Å, 1 Li at 2.06 Å, 1 Cu at 2.15 Å
O ×1 at 0.1648 0.8166 0.8941; neighbours 1 Li at 1.88 Å, 1 Mn at 1.94 Å, 1 Cu at 1.98 Å, 1 Sn at 2.09 Å
Volume 293.9 Å³ per formula unit, formation energy -50.42 eV per formula unit